Polymorphs of BaTi8O16 (computed, from a machine-learned potential, ±16 kJ/mol)

1) C2/c, 299.6 Å³ per formula unit, relative energy 0.2 kJ/mol; a = 19.656 Å, b = 5.892 Å, c = 14.057 Å, β = 132.6 °
   Ba: 12 O at 2.88–3.63 Å
   Ti: 6 O at 1.84–2.08 Å, 0 to 1 Ti at 2.84 Å
   O: 3 Ti at 1.84–2.08 Å, 0 to 1 Ba at 2.88–3.63 Å
2) P-1, 299.7 Å³ per formula unit, relative energy 0.0 kJ/mol; a = 5.895 Å, b = 7.182 Å, c = 7.393 Å, α = 90.6 °, β = 101.5 °, γ = 101.9 °
   Ba: 12 O at 2.87–3.63 Å
   Ti: 6 O at 1.84–2.08 Å, 0 to 1 Ti at 2.84 Å
   O: 3 Ti at 1.84–2.08 Å, 0 to 1 Ba at 2.87–3.63 Å

Polymorphs of BaTiO3 (±3 kJ/mol)

a) P4/mmm, 82.2 Å³ per formula unit, energy above the lowest 970.0 kJ/mol; a = 4.096 Å, c = 4.897 Å
   Ba: 10 O at 2.45–3.19 Å
   Ti: 4 O at 2.05 Å
   O: 0 to 2 Ti at 2.05 Å, 2 to 4 Ba at 2.45–3.19 Å

b) C222_1, 65.4 Å³ per formula unit, energy above the lowest 5.6 kJ/mol; a = 5.727 Å, b = 9.858 Å, c = 13.909 Å
   Ba: 12 O at 2.78–3.02 Å
   Ti: 6 O at 1.85–2.11 Å, 0 to 1 Ti at 2.68 Å
   O: 2 Ti at 1.85–2.11 Å, 4 Ba at 2.78–3.02 Å

c) Amm2, 63.8 Å³ per formula unit, energy above the lowest 0.4 kJ/mol; a = 3.952 Å, b = 5.669 Å, c = 5.699 Å
   Ba: 12 O at 2.76–2.94 Å
   Ti: 6 O at 1.85–2.17 Å
   O: 2 Ti at 1.85–2.17 Å, 4 Ba at 2.76–2.94 Å

d) Pm-3m, 62.6 Å³ per formula unit, energy above the lowest 4.4 kJ/mol; a = 3.971 Å
   Ba: 12 O at 2.81 Å
   Ti: 6 O at 1.99 Å
   O: 2 Ti at 1.99 Å, 4 Ba at 2.81 Å

e) R3m, 63.9 Å³ per formula unit, energy above the lowest 0.0 kJ/mol; a = 5.643 Å, c = 6.950 Å
   Ba: 12 O at 2.76–2.90 Å
   Ti: 6 O at 1.87–2.14 Å
   O: 2 Ti at 1.87–2.14 Å, 4 Ba at 2.76–2.90 Å

f) Imm2, 100.0 Å³ per formula unit, energy above the lowest 205.5 kJ/mol; a = 3.039 Å, b = 6.470 Å, c = 10.171 Å
   Ba: 6 O at 2.55–2.65 Å
   Ti: 5 O at 1.71–2.02 Å
   O: 1 to 2 Ti at 1.71–2.02 Å, 2 Ba at 2.55–2.65 Å

Polymorphs of BaU2Se5 (±1.2 kcal/mol)

a) Pnma, 212.0 Å³ per formula unit, relative energy 50.4 kcal/mol; a = 13.184 Å, b = 8.303 Å, c = 7.746 Å
   Ba (0.995, 0.250, 0.583): 8 Se at 3.03–3.93 Å
   U (0.818, 0.999, 0.009): 8 Se at 2.78–3.21 Å
   Se (0.128, 0.452, 0.335): 2 U at 2.78–2.82 Å, 2 Ba at 3.03–3.09 Å
   Se (0.819, 0.250, 0.309): 4 U at 3.13–3.15 Å, 1 Ba at 3.14 Å
   Se (0.003, 0.250, 0.989): 4 U at 3.14–3.21 Å, 1 Ba at 3.15 Å
   Se (0.221, 0.250, 0.715): 4 U at 3.00–3.02 Å, 2 Ba at 3.16–3.93 Å
b) P2_1/c, 210.1 Å³ per formula unit, relative energy 0.0 kcal/mol; a = 8.760 Å, b = 7.825 Å, c = 12.263 Å, β = 90.5 °
   Ba (0.508, 0.555, 0.831): 9 Se at 3.19–3.63 Å
   U (0.002, 0.525, 0.820): 8 Se at 2.88–3.12 Å
   U (0.246, 0.571, 0.509): 8 Se at 2.81–3.87 Å
   Se (0.043, 0.164, 0.901): 4 U at 2.87–3.01 Å
   Se (0.210, 0.952, 0.502): 3 U at 2.88–3.01 Å, 2 Ba at 3.29–3.36 Å
   Se (0.218, 0.337, 0.688): 3 U at 2.87–3.12 Å, 2 Ba at 3.27–3.51 Å
   Se (0.227, 0.812, 0.784): 4 U at 2.89–3.87 Å, 2 Ba at 3.23–3.33 Å
   Se (0.539, 0.680, 0.573): 2 U at 2.81–2.90 Å, 3 Ba at 3.19–3.63 Å